## Relaxed crystal structures (calculated, ±0.7 kcal/mol per atom)

### KZr6CI14
Space group Cmce (No. 64), 88 atoms in the conventional cell
Cell: a = 15.701 Å, b = 14.230 Å, c = 12.703 Å
K ×4 at 0.5000 0.5000 0.0000; neighbours 12 I at 3.71–4.16 Å
Zr ×8 at 0.5000 0.3681 0.4021; neighbours 1 C at 2.25 Å, 5 I at 2.86–3.47 Å
Zr ×16 at 0.8948 0.5637 0.1085; neighbours 1 C at 2.33 Å, 5 I at 2.85–3.16 Å
C ×4 at 0.5000 0.0000 0.0000; neighbours 6 Zr at 2.25–2.33 Å
I ×16 at 0.3737 0.2429 0.0062; neighbours 2 Zr at 2.86–2.88 Å, 1 K at 4.16 Å
I ×8 at 0.7466 0.5000 0.0000; neighbours 2 Zr at 2.85 Å, 1 K at 3.87 Å
I ×8 at 0.7500 0.6522 0.2500; neighbours 2 Zr at 3.16 Å
I ×8 at 0.5000 0.1565 0.2668; neighbours 3 Zr at 2.92–3.47 Å, 1 K at 3.71 Å
I ×16 at 0.3748 0.4104 0.2460; neighbours 2 Zr at 2.86–2.88 Å, 1 K at 3.91 Å
Volume 709.5 Å³ per formula unit, formation energy -600 kcal/mol

---

### LaCI
Space group C2/m (No. 12), 12 atoms in the conventional cell
Cell: a = 7.602 Å, b = 4.121 Å, c = 10.724 Å, β = 93.51 °
La ×4 at 0.1434 0.0000 0.6403; neighbours 5 C at 2.52–2.85 Å, 3 I at 3.24–3.33 Å
C ×4 at 0.4265 0.0000 0.5290; neighbours 1 C at 1.31 Å, 5 La at 2.52–2.85 Å
I ×4 at 0.1728 0.0000 0.1582; neighbours 3 La at 3.24–3.33 Å
Volume 83.8 Å³ per formula unit, formation energy -73 kcal/mol